## Relaxed crystal structures (calculated, ±0.05 eV per atom)

TlHgAsS3
Space group Cmce (No. 64), 48 atoms in the conventional cell
Cell: a = 8.080 Å, b = 9.073 Å, c = 16.090 Å
Tl ×8 at 0.5000 0.1629 0.9499; neighbours 7 S at 3.08–3.47 Å
Hg ×8 at 0.7500 0.6732 0.2500; neighbours 4 S at 2.48–2.65 Å
As ×8 at 0.5000 0.9248 0.3927; neighbours 3 S at 2.23–2.26 Å
S ×16 at 0.2797 0.4220 0.8940; neighbours 1 As at 2.26 Å, 1 Hg at 2.48 Å, 3 Tl at 3.08–3.47 Å
S ×8 at 0.5000 0.3609 0.2410; neighbours 1 As at 2.23 Å, 2 Hg at 2.65 Å, 1 Tl at 3.37 Å
Volume 147.4 Å³ per formula unit, formation energy -1.66 eV per formula unit

HoAs3
Space group C2/m (No. 12), 16 atoms in the conventional cell
Cell: a = 10.282 Å, b = 5.973 Å, c = 5.534 Å, β = 96.60 °
Ho ×4 at 0.8491 0.5000 0.2545; neighbours 12 As at 2.95–3.54 Å, 6 Ho at 3.88–4.66 Å
As ×8 at 0.8952 0.2738 0.7764; neighbours 2 As at 2.58–2.70 Å, 4 Ho at 2.98–3.17 Å
As ×4 at 0.6841 0.5000 0.6565; neighbours 2 As at 2.58 Å, 4 Ho at 2.95–3.54 Å
Volume 84.4 Å³ per formula unit, formation energy -2.39 eV per formula unit


Ho3As
Space group I4/mmm (No. 139), 8 atoms in the conventional cell
Cell: a = 4.364 Å, c = 10.270 Å
Ho ×4 at 0.0000 0.5000 0.2500; neighbours 12 Ho at 3.09–4.36 Å, 4 As at 3.37 Å
Ho ×2 at 0.0000 0.0000 0.5000; neighbours 4 As at 3.09 Å, 12 Ho at 3.37–4.36 Å
As ×2 at 0.0000 0.0000 0.0000; neighbours 12 Ho at 3.09–3.37 Å
Volume 97.8 Å³ per formula unit, formation energy -1.97 eV per formula unit
Same arrangement of atoms: Er3P, Lu3Si

HoAs
Space group Fm-3m (No. 225), 8 atoms in the conventional cell
Cell: a = 5.758 Å
Ho ×4 at 0.0000 0.0000 0.0000; neighbours 6 As at 2.88 Å, 12 Ho at 4.07 Å
As ×4 at 0.5000 0.0000 0.0000; neighbours 6 Ho at 2.88 Å
Volume 47.7 Å³ per formula unit, formation energy -3.50 eV per formula unit
Same arrangement of atoms: TaC, VH, PuSb, RbSb

HoNiAs
Space group P-6m2 (No. 187), 3 atoms in the conventional cell
Cell: a = 4.018 Å, c = 3.814 Å
Ho ×1 at 0.0000 0.0000 0.0000; neighbours 6 As at 3.00 Å, 6 Ni at 3.00 Å, 8 Ho at 3.81–4.02 Å
Ni ×1 at 0.6667 0.3333 0.5000; neighbours 3 As at 2.32 Å, 6 Ho at 3.00 Å
As ×1 at 0.3333 0.6667 0.5000; neighbours 3 Ni at 2.32 Å, 6 Ho at 3.00 Å
Volume 53.3 Å³ per formula unit, formation energy -3.55 eV per formula unit
Same arrangement of atoms: LaCuSi, UCuSi, GdCuSi, SmPtP

Ho2NiAs2
Space group P6_3/mmc (No. 194), 10 atoms in the conventional cell
Cell: a = 4.072 Å, c = 13.933 Å
Ho ×4 at 0.6667 0.3333 0.3825; neighbours 6 As at 2.86–2.99 Å, 3 Ni at 2.99 Å, 10 Ho at 3.69–4.07 Å
Ni ×2 at 0.0000 0.0000 0.7500; neighbours 3 As at 2.35 Å, 6 Ho at 2.99 Å
As ×2 at 0.3333 0.6667 0.2500; neighbours 3 Ni at 2.35 Å, 6 Ho at 2.99 Å
As ×2 at 0.0000 0.0000 0.0000; neighbours 6 Ho at 2.86 Å
Volume 100.1 Å³ per formula unit, formation energy -7.06 eV per formula unit
Same arrangement of atoms: Zr2NiAs2, Tm2NiAs2, Yb2NiAs2